## Crystal structures (calculated, ±1.5 kcal/mol per atom)

### Na10Ti8Si9S3O48
Space group P1 (No. 1), 234 atoms in the conventional cell
Cell: a = 8.739 Å, b = 15.149 Å, c = 21.640 Å, α = 90.37 °, β = 90.04 °, γ = 90.04 °
Na: neighbours 6 to 8 O at 2.26–3.01 Å
Ti: neighbours 6 O at 1.78–2.34 Å
Si: neighbours 4 O at 1.59–1.65 Å
S: neighbours 4 O at 1.44–1.50 Å
O: neighbours 0 to 1 S at 1.44–1.50 Å, 1 Ti at 1.78–2.34 Å, 0 to 3 Na at 2.26–3.01 Å, 0 to 1 Si at 1.59–1.65 Å
Volume 955.0 Å³ per formula unit, formation energy -4980 kcal/mol

### Li2Cr3TiO8
Space group P1 (No. 1), 28 atoms in the conventional cell
Cell: a = 5.743 Å, b = 5.765 Å, c = 9.344 Å, α = 90.30 °, β = 90.52 °, γ = 119.65 °
Li ×1 at 0.6775 0.3455 0.8947; neighbours 4 O at 1.91–1.96 Å
Li ×1 at 0.9915 0.9961 0.9938; neighbours 4 O at 1.76–1.93 Å
Li ×1 at 0.9804 0.9930 0.4936; neighbours 4 O at 1.76–1.95 Å
Li ×1 at 0.3469 0.6707 0.3946; neighbours 4 O at 1.91–1.95 Å
Ti ×1 at 0.6528 0.3321 0.4971; neighbours 6 O at 1.87–2.16 Å
Ti ×1 at 0.3271 0.6572 0.9972; neighbours 6 O at 1.88–2.16 Å
Cr ×1 at 0.3418 0.1655 0.2134; neighbours 6 O at 1.94–2.02 Å
Cr ×1 at 0.8361 0.1825 0.2231; neighbours 6 O at 1.82–2.09 Å
Cr ×1 at 0.8284 0.6549 0.2119; neighbours 6 O at 1.94–2.02 Å
Cr ×1 at 0.1704 0.3420 0.7139; neighbours 6 O at 1.94–2.02 Å
Cr ×1 at 0.1684 0.8271 0.7115; neighbours 6 O at 1.93–2.02 Å
Cr ×1 at 0.6501 0.8393 0.7230; neighbours 6 O at 1.81–2.11 Å
O ×1 at 0.3258 0.1616 0.5929; neighbours 1 Ti at 1.87 Å, 1 Li at 1.95 Å, 2 Cr at 2.02 Å
O ×1 at 0.5270 0.0391 0.3415; neighbours 2 Cr at 1.91–1.96 Å, 1 Li at 1.92 Å, 1 Ti at 2.06 Å
O ×1 at 0.6715 0.3168 0.1036; neighbours 3 Cr at 1.86–1.96 Å, 1 Li at 1.96 Å
O ×1 at 0.9962 0.0023 0.3051; neighbours 1 Li at 1.76 Å, 3 Cr at 1.86–1.94 Å
O ×1 at 0.9912 0.9962 0.8052; neighbours 1 Li at 1.76 Å, 3 Cr at 1.86–1.94 Å
O ×1 at 0.8268 0.1679 0.5986; neighbours 1 Li at 1.91 Å, 1 Ti at 1.93 Å, 2 Cr at 2.01 Å
O ×1 at 0.5238 0.4788 0.3401; neighbours 1 Li at 1.91 Å, 2 Cr at 1.95 Å, 1 Ti at 2.01 Å
O ×1 at 0.9697 0.4741 0.3414; neighbours 2 Cr at 1.82–2.01 Å, 1 Li at 1.94 Å, 1 Ti at 2.16 Å
O ×1 at 0.1668 0.3328 0.0965; neighbours 1 Ti at 1.88 Å, 1 Li at 1.93 Å, 2 Cr at 2.02–2.04 Å
O ×1 at 0.8280 0.6666 0.5970; neighbours 1 Li at 1.91 Å, 1 Ti at 1.91 Å, 2 Cr at 2.00–2.11 Å
O ×1 at 0.0441 0.5255 0.8403; neighbours 1 Li at 1.91 Å, 2 Cr at 1.95 Å, 1 Ti at 2.02 Å
O ×1 at 0.4867 0.5272 0.8422; neighbours 1 Li at 1.92 Å, 2 Cr at 1.93–1.98 Å, 1 Ti at 2.05 Å
O ×1 at 0.3497 0.6709 0.6038; neighbours 3 Cr at 1.86–1.96 Å, 1 Li at 1.95 Å
O ×1 at 0.1633 0.8300 0.0939; neighbours 1 Ti at 1.90 Å, 1 Li at 1.92 Å, 2 Cr at 2.01 Å
O ×1 at 0.4922 0.9705 0.8405; neighbours 2 Cr at 1.81–2.01 Å, 1 Li at 1.94 Å, 1 Ti at 2.16 Å
O ×1 at 0.6656 0.8338 0.0983; neighbours 1 Li at 1.91 Å, 1 Ti at 1.93 Å, 2 Cr at 2.00–2.09 Å
Volume 134.4 Å³ per formula unit, formation energy -809 kcal/mol

### ThNi2Sn2
Space group P4/nmm (No. 129), 10 atoms in the conventional cell, origin choice 2
Cell: a = 4.398 Å, c = 9.983 Å
Th ×2 at 0.2500 0.2500 0.2365; neighbours 9 Ni at 3.23–3.89 Å, 9 Sn at 3.30–3.62 Å, 4 Th at 4.40 Å
Ni ×2 at 0.2500 0.7500 0.0000; neighbours 4 Sn at 2.53 Å, 4 Th at 3.23 Å
Ni ×2 at 0.7500 0.7500 0.3740; neighbours 5 Sn at 2.47–2.53 Å, 5 Th at 3.40–3.89 Å
Sn ×2 at 0.7500 0.7500 0.1262; neighbours 5 Ni at 2.47–2.53 Å, 5 Th at 3.30–3.62 Å
Sn ×2 at 0.2500 0.7500 0.5000; neighbours 4 Ni at 2.53 Å, 4 Sn at 3.11 Å, 4 Th at 3.43 Å
Volume 96.5 Å³ per formula unit, formation energy -75 kcal/mol
Same arrangement of atoms: ThNi2P2, CePd2Al2, CeAu2Al2, CePd2Ga2

### Tl4SiSe4
Space group C2/c (No. 15), 72 atoms in the conventional cell
Cell: a = 11.524 Å, b = 7.259 Å, c = 24.704 Å, β = 99.67 °
Tl ×4 at 0.0000 0.1673 0.7500; neighbours 4 Se at 2.98–3.26 Å
Tl ×4 at 0.0000 0.0000 0.0000; neighbours 6 Se at 3.18–3.61 Å
Tl ×8 at 0.3089 0.3681 0.8356; neighbours 5 Se at 3.09–3.40 Å
Tl ×8 at 0.3887 0.2818 0.6796; neighbours 6 Se at 3.01–3.79 Å
Tl ×8 at 0.1914 0.4601 0.0013; neighbours 6 Se at 3.05–3.62 Å
Si ×8 at 0.9382 0.3777 0.8765; neighbours 4 Se at 2.27–2.29 Å
Se ×8 at 0.8514 0.4560 0.7900; neighbours 1 Si at 2.27 Å, 6 Tl at 2.98–3.79 Å
Se ×8 at 0.5998 0.3045 0.3814; neighbours 1 Si at 2.27 Å, 6 Tl at 3.09–3.62 Å
Se ×8 at 0.0151 0.3527 0.0769; neighbours 1 Si at 2.29 Å, 5 Tl at 3.08–3.28 Å
Se ×8 at 0.3041 0.2763 0.4171; neighbours 1 Si at 2.27 Å, 5 Tl at 3.01–3.28 Å
Volume 254.6 Å³ per formula unit, formation energy -95 kcal/mol

### KOsNCl4O2
Space group P2_1 (No. 4), 18 atoms in the conventional cell
Cell: a = 7.272 Å, b = 6.901 Å, c = 7.951 Å, β = 106.63 °
K ×2 at 0.1694 0.9596 0.8120; neighbours 1 N at 2.81 Å, 3 O at 2.81–2.99 Å, 7 Cl at 3.06–3.96 Å
Os ×2 at 0.6028 0.0001 0.3280; neighbours 1 N at 1.64 Å, 1 O at 2.23 Å, 4 Cl at 2.33–2.37 Å
N ×2 at 0.6499 0.7714 0.3031; neighbours 1 Os at 1.64 Å, 1 K at 2.81 Å
Cl ×2 at 0.2688 0.0001 0.2338; neighbours 1 Os at 2.33 Å, 1 K at 3.23 Å
Cl ×2 at 0.6031 0.9464 0.6231; neighbours 1 O at 1.63 Å, 1 Os at 2.37 Å, 2 K at 3.86–3.96 Å
Cl ×2 at 0.6086 0.0898 0.0443; neighbours 1 Os at 2.35 Å, 2 K at 3.06–3.32 Å
Cl ×2 at 0.9218 0.1028 0.4426; neighbours 1 Os at 2.35 Å, 2 K at 3.13 Å
O ×2 at 0.5839 0.3172 0.3749; neighbours 1 Cl at 1.63 Å, 1 Os at 2.23 Å, 1 K at 2.81 Å
O ×2 at 0.0933 0.3064 0.9906; neighbours 2 K at 2.92–2.99 Å
Volume 191.2 Å³ per formula unit, formation energy -55 kcal/mol

### BaZnW4O8
Space group P-1 (No. 2), 14 atoms in the conventional cell
Cell: a = 5.388 Å, b = 5.509 Å, c = 6.682 Å, α = 89.55 °, β = 86.72 °, γ = 68.17 °
Ba ×1 at 0.0000 0.0000 0.0000; neighbours 12 O at 2.58–3.57 Å
Zn ×1 at 0.0000 0.0000 0.5000; neighbours 6 O at 2.07–2.32 Å
W ×2 at 0.3540 0.4073 0.7056; neighbours 4 O at 1.88–2.24 Å, 2 W at 2.48–2.88 Å
W ×2 at 0.6209 0.6883 0.7190; neighbours 4 O at 1.81–2.15 Å, 2 W at 2.48–2.88 Å
O ×2 at 0.7507 0.2723 0.7074; neighbours 2 W at 1.99–2.13 Å, 1 Zn at 2.07 Å, 1 Ba at 2.58 Å
O ×2 at 0.0227 0.6796 0.6750; neighbours 2 W at 1.88–2.15 Å, 1 Zn at 2.08 Å, 1 Ba at 2.78 Å
O ×2 at 0.3566 0.0006 0.6798; neighbours 2 W at 1.81–2.24 Å, 1 Zn at 2.32 Å, 1 Ba at 2.79 Å
O ×2 at 0.2914 0.3198 0.9869; neighbours 2 W at 1.98–2.04 Å, 3 Ba at 2.76–3.57 Å
Volume 183.8 Å³ per formula unit, formation energy -525 kcal/mol

---

## Crystal structures (±0.05 eV/atom)

### CeNi4Ga
Space group P-6m2 (No. 187), 6 atoms in the conventional cell
Cell: a = 5.101 Å, c = 3.877 Å
Ce ×1; neighbours 15 Ni at 2.94–3.20 Å, 3 Ga at 2.94 Å, 2 Ce at 3.88 Å
Ga ×1; neighbours 9 Ni at 2.45–2.94 Å, 3 Ce at 2.94 Å
Ni ×1; neighbours 6 Ni at 2.42 Å, 3 Ga at 2.94 Å, 3 Ce at 2.94 Å
Ni ×3; neighbours 6 Ni at 2.42–2.59 Å, 2 Ga at 2.45 Å, 4 Ce at 3.20 Å
Volume 87.4 Å³ per formula unit, formation energy -0.464 eV/atom
Same arrangement of atoms: GdNi4Al

---

### Sr3Ir2O7
Space group I4/mmm (No. 139), 24 atoms in the conventional cell
Cell: a = 3.916 Å, c = 20.471 Å
Sr ×2; neighbours 12 O at 2.77–2.79 Å
Sr ×4; neighbours 9 O at 2.41–2.78 Å
Ir ×4; neighbours 6 O at 1.96–2.03 Å
O ×4; neighbours 1 Ir at 2.01 Å, 5 Sr at 2.41–2.78 Å
O ×2; neighbours 2 Ir at 2.03 Å, 4 Sr at 2.77 Å
O ×8; neighbours 2 Ir at 1.96 Å, 4 Sr at 2.66–2.79 Å
Volume 156.9 Å³ per formula unit, formation energy -2.003 eV/atom
Same arrangement of atoms: K3Mg2Cl7, Eu3V2O7, Sr3Mo2O7, Sr3V2O7

---

### Li2Mn3SbO8
Space group P31c (No. 159), 28 atoms in the conventional cell
Cell: a = 5.885 Å, c = 9.617 Å
Li ×2; neighbours 4 O at 1.97–2.02 Å
Li ×2; neighbours 4 O at 1.82–1.99 Å
Mn ×6; neighbours 6 O at 1.91–2.23 Å
Sb ×2; neighbours 6 O at 1.97–2.02 Å
O ×6; neighbours 2 Mn at 1.94–2.23 Å, 1 Sb at 1.97 Å, 1 Li at 1.99 Å
O ×6; neighbours 2 Mn at 1.95–2.20 Å, 1 Li at 1.97 Å, 1 Sb at 2.02 Å
O ×2; neighbours 3 Mn at 1.91 Å, 1 Li at 2.02 Å
O ×2; neighbours 1 Li at 1.82 Å, 3 Mn at 1.91 Å
Volume 144.2 Å³ per formula unit, formation energy -2.074 eV/atom
Same arrangement of atoms: Li2Ni3NbO8, Li2NiCr3O8, Li2Ni3SbO8